# Relaxed crystal structures (calculated, ±1.2 kcal/mol per atom)

La12Co6Pb
Space group Im-3 (No. 204), 38 atoms in the conventional cell
Cell: a = 10.209 Å
La ×24 at 0.6939 0.8073 0.0000; neighbours 4 Co at 2.81–3.71 Å, 1 Pb at 3.69 Å, 10 La at 3.71–3.96 Å
Co ×12 at 0.0000 0.5000 0.3884; neighbours 1 Co at 2.28 Å, 8 La at 2.81–3.71 Å
Pb ×2 at 0.0000 0.0000 0.0000; neighbours 12 La at 3.69 Å
Volume 532.0 Å³ per formula unit, formation energy -62 kcal/mol
Same arrangement of atoms: Pr12Ni6Pb, Gd12Co6Pb, Sm12Co6Pb, Nd12Ni6Pb

CoLa4S7
Space group P2_1 (No. 4), 24 atoms in the conventional cell
Cell: a = 9.667 Å, b = 6.836 Å, c = 9.905 Å, β = 113.29 °
La ×2 at 0.8589 0.3406 0.6171; neighbours 7 S at 2.86–3.14 Å
La ×2 at 0.3503 0.2655 0.1358; neighbours 7 S at 2.82–3.04 Å
La ×2 at 0.7651 0.2480 0.1409; neighbours 7 S at 2.72–3.09 Å
La ×2 at 0.6058 0.8027 0.3520; neighbours 7 S at 2.77–3.84 Å
Co ×2 at 0.0292 0.5284 0.0712; neighbours 4 S at 2.26–2.46 Å
S ×2 at 0.9391 0.6859 0.8446; neighbours 2 Co at 2.33–2.46 Å, 3 La at 2.84–3.14 Å
S ×2 at 0.2682 0.6618 0.1731; neighbours 1 Co at 2.31 Å, 4 La at 2.89–3.19 Å
S ×2 at 0.8667 0.6588 0.1593; neighbours 1 Co at 2.26 Å, 4 La at 2.94–3.84 Å
S ×2 at 0.8851 0.0189 0.4287; neighbours 4 La at 2.90–3.05 Å
S ×2 at 0.4126 0.0736 0.4052; neighbours 4 La at 2.82–3.00 Å
S ×2 at 0.5219 0.9631 0.0651; neighbours 5 La at 2.85–3.09 Å
S ×2 at 0.6447 0.4055 0.3228; neighbours 4 La at 2.72–2.88 Å
Volume 300.6 Å³ per formula unit, formation energy -560 kcal/mol

# Relaxed crystal structures (±0.05 eV per atom)

### CoLa3SiS7
Space group P6_3 (No. 173), 24 atoms in the conventional cell
Cell: a = 10.262 Å, c = 5.687 Å
La ×6 at 0.8758 0.6436 0.2668
Co ×2 at 0.0000 0.0000 0.5130
Si ×2 at 0.3333 0.6667 0.3489
S ×2 at 0.3333 0.6667 0.9822
S ×6 at 0.4753 0.8860 0.4871
S ×6 at 0.7627 0.8446 0.2544
Volume 259.3 Å³ per formula unit, formation energy -22.13 eV per formula unit

### CoLa6Si2S14
Space group P3 (No. 143), 23 atoms in the conventional cell
Cell: a = 10.283 Å, c = 5.703 Å
La ×3 at 0.6435 0.8774 0.2443
La ×3 at 0.3562 0.1236 0.7497
Co ×1 at 0.0000 0.0000 0.4870
Si ×1 at 0.3333 0.6667 0.8264
Si ×1 at 0.6667 0.3333 0.3343
S ×1 at 0.3333 0.6667 0.4607
S ×1 at 0.6667 0.3333 0.9680
S ×3 at 0.4760 0.5911 0.9666
S ×3 at 0.5248 0.4102 0.4725
S ×3 at 0.7586 0.9163 0.7234
S ×3 at 0.2413 0.0810 0.2502
Volume 522.2 Å³ per formula unit, formation energy -44.61 eV per formula unit

### La2CoSb4
Space group P-4m2 (No. 115), 7 atoms in the conventional cell
Cell: a = 4.379 Å, c = 9.858 Å
La ×2 at 0.5000 0.0000 0.7614
Co ×1 at 0.5000 0.5000 0.0000
Sb ×2 at 0.5000 0.0000 0.1187
Sb ×1 at 0.5000 0.5000 0.5000
Sb ×1 at 0.0000 0.0000 0.5000
Volume 189.0 Å³ per formula unit, formation energy -6.06 eV per formula unit

### La6Co13Sb
Space group I4/mcm (No. 140), 80 atoms in the conventional cell
Cell: a = 8.055 Å, c = 23.171 Å
La ×8 at 0.5000 0.5000 0.1012
La ×16 at 0.6614 0.1614 0.3181
Co ×4 at 0.0000 0.5000 0.0000
Co ×16 at 0.2129 0.0647 0.5000
Co ×16 at 0.6768 0.1768 0.4444
Co ×16 at 0.8851 0.3851 0.4114
Sb ×4 at 0.0000 0.0000 0.2500
Volume 375.8 Å³ per formula unit, formation energy -4.02 eV per formula unit